# Polymorphs of Ta2CN (computed, machine-learned potential, ±7 meV/atom)

1) P4/mmm, 43.1 Å³ per formula unit, energy above the lowest 18 meV/atom
   Ta: 4 N at 2.21 Å, 2 C at 2.21 Å
   Ta: 4 C at 2.21 Å, 2 N at 2.21 Å
   C: 6 Ta at 2.21 Å
   N: 6 Ta at 2.21 Å

2) I4_1/amd, 43.3 Å³ per formula unit, energy above the lowest 0 meV/atom
   Ta: 3 C at 2.15–2.21 Å, 3 N at 2.21–2.29 Å
   C: 6 Ta at 2.15–2.21 Å
   N: 6 Ta at 2.21–2.29 Å

# Polymorphs of TaC (±0.3 kcal/mol)

a) Pm-3m, 21.3 Å³ per formula unit, relative energy 50.8 kcal/mol; a = 2.774 Å
   Ta (0.500, 0.500, 0.500): 8 C at 2.40 Å, 18 Ta at 2.77–3.92 Å
   C (0.000, 0.000, 0.000): 8 Ta at 2.40 Å
b) P-6m2, 22.8 Å³ per formula unit, relative energy 20.2 kcal/mol; a = 3.031 Å, c = 2.868 Å
   Ta (0.000, 0.000, 0.000): 6 C at 2.26 Å, 20 Ta at 2.87–4.17 Å
   C (0.333, 0.667, 0.500): 6 Ta at 2.26 Å
c) F-43m, 27.6 Å³ per formula unit, relative energy 28.5 kcal/mol; a = 4.800 Å
   Ta (0.750, 0.750, 0.250): 4 C at 2.08 Å, 12 Ta at 3.39 Å
   C (0.000, 0.500, 0.000): 4 Ta at 2.08 Å
d) Fm-3m, 22.0 Å³ per formula unit, relative energy 0.0 kcal/mol; a = 4.450 Å
   Ta (0.000, 0.500, 0.000): 6 C at 2.23 Å, 12 Ta at 3.15 Å
   C (0.000, 0.000, 0.000): 6 Ta at 2.23 Å

# Polymorphs of Ta4C3 (±5 kJ/mol)

1) Pm-3m, 86.0 Å³ per formula unit, relative energy 73.1 kJ/mol
   Ta: 4 C at 2.21 Å, 12 Ta at 3.12 Å
   Ta: 6 C at 2.21 Å, 12 Ta at 3.12 Å
   C: 6 Ta at 2.21 Å
2) R3m, 85.3 Å³ per formula unit, relative energy 0.0 kJ/mol
   Ta: 6 C at 2.25 Å, 12 Ta at 3.10–3.22 Å
   Ta: 3 C at 2.15 Å, 12 Ta at 3.06–3.11 Å
   Ta: 3 C at 2.18 Å, 12 Ta at 3.06–3.11 Å
   Ta: 6 C at 2.20–2.23 Å, 12 Ta at 3.08–3.22 Å
   C: 6 Ta at 2.18 Å
   C: 6 Ta at 2.15–2.25 Å
   C: 6 Ta at 2.23–2.25 Å

# Crystal structures (±0.03 eV per atom)

### Na30Ca16Ta8Si15S21O144
Space group P1 (No. 1), 234 atoms in the conventional cell
Cell: a = 8.905 Å, b = 15.577 Å, c = 23.182 Å, α = 89.64 °, β = 89.82 °, γ = 89.28 °
Na: neighbours 4 to 8 O at 2.20–3.05 Å
Ca: neighbours 6 to 8 O at 2.15–3.13 Å
Ta: neighbours 6 O at 1.84–2.23 Å
Si: neighbours 4 O at 1.57–1.71 Å
S: neighbours 4 O at 1.44–1.55 Å
O: neighbours 0 to 1 Si at 1.57–1.71 Å, 0 to 2 Ca at 2.15–3.13 Å, 0 to 3 Na at 2.20–3.05 Å, 0 to 1 Ta at 1.84–2.23 Å, 0 to 1 S at 1.44–1.55 Å
Volume 3215.3 Å³ per formula unit, formation energy -589.94 eV per formula unit

### Na18Ca4Ta20Si27S9O144
Space group P1 (No. 1), 222 atoms in the conventional cell
Cell: a = 8.839 Å, b = 15.362 Å, c = 22.206 Å, α = 89.94 °, β = 89.99 °, γ = 89.98 °
Na: neighbours 4 to 8 O at 2.22–3.03 Å
Ca: neighbours 6 O at 2.20–2.41 Å
Ta: neighbours 6 O at 1.82–2.34 Å
Si: neighbours 4 O at 1.56–1.71 Å
S: neighbours 4 O at 1.43–1.51 Å
O: neighbours 0 to 1 Si at 1.56–1.71 Å, 0 to 1 Ta at 1.82–2.34 Å, 0 to 3 Na at 2.22–3.03 Å, 0 to 1 S at 1.43–1.51 Å, 0 to 1 Ca at 2.20–2.41 Å
Volume 3015.4 Å³ per formula unit, formation energy -615.81 eV per formula unit

### Na15Ca7Ta5Si9S9O72
Space group P1 (No. 1), 117 atoms in the conventional cell
Cell: a = 8.898 Å, b = 8.967 Å, c = 23.237 Å, α = 89.41 °, β = 88.64 °, γ = 60.44 °
Na: neighbours 4 to 7 O at 2.19–3.04 Å
Ca: neighbours 6 O at 2.14–2.66 Å
Ta: neighbours 6 O at 1.85–2.28 Å
Si: neighbours 4 O at 1.56–1.72 Å
S: neighbours 4 O at 1.43–1.56 Å
O: neighbours 0 to 1 Si at 1.56–1.72 Å, 0 to 1 Ca at 2.14–2.66 Å, 0 to 3 Na at 2.19–3.04 Å, 0 to 1 S at 1.43–1.56 Å, 0 to 1 Ta at 1.85–2.28 Å
Volume 1612.2 Å³ per formula unit, formation energy -295.89 eV per formula unit

### Na6Ca4Ta4Si5S7O48
Space group P1 (No. 1), 222 atoms in the conventional cell
Cell: a = 8.949 Å, b = 15.422 Å, c = 22.655 Å, α = 89.21 °, β = 89.85 °, γ = 89.85 °
Na: neighbours 4 to 8 O at 2.22–3.03 Å
Ca: neighbours 6 O at 2.16–2.61 Å
Ta: neighbours 6 O at 1.80–2.24 Å
Si: neighbours 4 O at 1.55–1.75 Å
S: neighbours 4 O at 1.43–1.54 Å
O: neighbours 0 to 1 Si at 1.55–1.75 Å, 0 to 1 Ta at 1.80–2.24 Å, 0 to 2 Na at 2.22–3.03 Å, 0 to 1 S at 1.43–1.54 Å, 0 to 2 Ca at 2.16–2.61 Å
Volume 1042.2 Å³ per formula unit, formation energy -182.56 eV per formula unit

# Polymorphs of Ca3Fe4Ta6O24 (±20 kJ/mol)

a) P-1, 490.9 Å³ per formula unit, relative energy 0.0 kJ/mol; a = 7.610 Å, b = 8.400 Å, c = 8.843 Å, α = 105.1 °, β = 104.1 °, γ = 106.7 °
   Ca: 6 to 7 O at 2.22–3.07 Å
   Ta: 6 O at 1.81–2.39 Å
   Fe: 6 O at 1.92–2.22 Å
   O: 1 to 2 Ta at 1.81–2.39 Å, 0 to 2 Ca at 2.22–3.07 Å, 0 to 2 Fe at 1.92–2.22 Å

b) P1, 497.6 Å³ per formula unit, relative energy 57.3 kJ/mol; a = 6.567 Å, b = 8.162 Å, c = 10.593 Å, α = 69.4 °, β = 83.0 °, γ = 69.4 °
   Ca: 6 to 7 O at 2.20–3.00 Å
   Ta: 5 to 6 O at 1.78–2.95 Å
   Fe: 6 O at 1.88–2.14 Å
   O: 1 to 2 Ta at 1.78–2.95 Å, 0 to 2 Ca at 2.20–3.00 Å, 0 to 2 Fe at 1.88–2.14 Å

# Crystal structures (±0.7 kcal/mol per atom)

Na21Ca8Ta4Si3P15O72
Space group P1 (No. 1), 123 atoms in the conventional cell
Cell: a = 9.049 Å, b = 9.054 Å, c = 22.340 Å, α = 89.19 °, β = 89.59 °, γ = 60.39 °
Na: neighbours 4 to 8 O at 2.22–3.02 Å
Ca: neighbours 6 to 7 O at 2.17–3.08 Å
Ta: neighbours 6 O at 1.90–2.09 Å
Si: neighbours 4 O at 1.57–1.71 Å
P: neighbours 4 O at 1.49–1.61 Å
O: neighbours 0 to 1 P at 1.49–1.61 Å, 0 to 4 Na at 2.22–3.02 Å, 0 to 2 Ca at 2.17–3.08 Å, 0 to 1 Ta at 1.90–2.09 Å, 0 to 1 Si at 1.57–1.71 Å
Volume 1591.1 Å³ per formula unit, formation energy -7986 kcal/mol

---

Na4CaTaSi2PO12
Space group Cc (No. 9), 84 atoms in the conventional cell
Cell: a = 15.082 Å, b = 9.189 Å, c = 8.887 Å, β = 124.45 °
Na ×4 at 0.1717 0.8951 0.6292; neighbours 7 O at 2.29–2.77 Å
Na ×4 at 0.0285 0.3941 0.2099; neighbours 8 O at 2.31–2.95 Å
Na ×4 at 0.3234 0.4308 0.8865; neighbours 7 O at 2.35–2.95 Å
Na ×4 at 0.2749 0.2677 0.5249; neighbours 5 O at 2.28–2.56 Å
Ca ×4 at 0.4021 0.2724 0.3300; neighbours 7 O at 2.17–2.97 Å
Ta ×4 at 0.1011 0.2539 0.6610; neighbours 6 O at 1.94–2.13 Å
Si ×4 at 0.0043 0.0462 0.2609; neighbours 4 O at 1.58–1.68 Å
Si ×4 at 0.1465 0.5728 0.5349; neighbours 4 O at 1.57–1.69 Å
P ×4 at 0.3384 0.0916 0.9603; neighbours 4 O at 1.49–1.60 Å
O ×4 at 0.3069 0.1340 0.0857; neighbours 1 P at 1.49 Å, 1 Ca at 2.21 Å, 1 Na at 2.29 Å
O ×4 at 0.3843 0.5043 0.1925; neighbours 1 Si at 1.60 Å, 1 Ca at 2.39 Å, 3 Na at 2.42–2.56 Å
O ×4 at 0.5244 0.1041 0.4451; neighbours 1 Si at 1.57 Å, 1 Ca at 2.17 Å, 2 Na at 2.32–2.87 Å
O ×4 at 0.1643 0.3854 0.8689; neighbours 1 Si at 1.69 Å, 1 Ta at 1.95 Å, 2 Na at 2.35–2.65 Å
O ×4 at 0.0696 0.1095 0.7865; neighbours 1 Si at 1.68 Å, 1 Ta at 1.96 Å, 1 Na at 2.52 Å, 1 Ca at 2.97 Å
O ×4 at 0.9526 0.3372 0.5307; neighbours 1 P at 1.60 Å, 1 Ta at 2.00 Å, 2 Na at 2.81–2.95 Å
O ×4 at 0.2289 0.3527 0.2293; neighbours 1 Si at 1.60 Å, 1 Ca at 2.35 Å, 4 Na at 2.38–2.95 Å
O ×4 at 0.5124 0.3478 0.6288; neighbours 1 Si at 1.58 Å, 1 Ca at 2.30 Å, 2 Na at 2.31–2.44 Å
O ×4 at 0.3398 0.0717 0.4419; neighbours 1 P at 1.51 Å, 3 Na at 2.36–2.50 Å, 1 Ca at 2.52 Å
O ×4 at 0.2576 0.1665 0.7720; neighbours 1 P at 1.57 Å, 1 Ta at 2.13 Å, 3 Na at 2.53–2.77 Å
O ×4 at 0.0643 0.1178 0.4674; neighbours 1 Si at 1.66 Å, 1 Ta at 1.94 Å, 1 Na at 2.50 Å
O ×4 at 0.1537 0.3904 0.5535; neighbours 1 Si at 1.68 Å, 1 Ta at 1.99 Å, 3 Na at 2.28–2.62 Å
Volume 253.9 Å³ per formula unit, formation energy -1364 kcal/mol

---

Na9Ca2Ta4Si6P3O36
Space group P1 (No. 1), 120 atoms in the conventional cell
Cell: a = 8.940 Å, b = 12.871 Å, c = 15.467 Å, α = 114.37 °, β = 105.99 °, γ = 90.57 °
Na: neighbours 5 to 8 O at 2.20–3.03 Å
Ca: neighbours 6 O at 2.18–2.52 Å
Ta: neighbours 6 O at 1.84–2.17 Å
Si: neighbours 4 O at 1.56–1.69 Å
P: neighbours 4 O at 1.48–1.60 Å
O: neighbours 0 to 1 Si at 1.56–1.69 Å, 0 to 1 Ta at 1.84–2.17 Å, 0 to 4 Na at 2.20–3.03 Å, 0 to 1 Ca at 2.18–2.52 Å, 0 to 1 P at 1.48–1.60 Å
Volume 771.4 Å³ per formula unit, formation energy -3969 kcal/mol

# Crystal structures (±0.03 eV per atom)

### Na3Ca8Ta4P3S15O72
Space group P1 (No. 1), 105 atoms in the conventional cell
Cell: a = 8.698 Å, b = 8.708 Å, c = 23.216 Å, α = 90.00 °, β = 90.13 °, γ = 119.92 °
Na: neighbours 6 to 7 O at 2.25–3.00 Å
Ca: neighbours 6 to 7 O at 2.22–3.11 Å
Ta: neighbours 6 O at 1.89–2.03 Å
P: neighbours 4 O at 1.48–1.59 Å
S: neighbours 4 O at 1.43–1.57 Å
O: neighbours 0 to 1 S at 1.43–1.57 Å, 0 to 1 Na at 2.25–3.00 Å, 0 to 2 Ca at 2.22–3.11 Å, 0 to 1 Ta at 1.89–2.03 Å, 0 to 1 P at 1.48–1.59 Å
Volume 1523.9 Å³ per formula unit, formation energy -239.57 eV per formula unit

### Na15Ca10Ta2P9S9O72
Space group P1 (No. 1), 117 atoms in the conventional cell
Cell: a = 9.051 Å, b = 9.090 Å, c = 22.212 Å, α = 89.51 °, β = 89.70 °, γ = 60.34 °
Na: neighbours 5 to 8 O at 2.23–3.02 Å
Ca: neighbours 6 to 7 O at 2.20–3.13 Å
Ta: neighbours 6 O at 1.87–2.10 Å
P: neighbours 4 O at 1.50–1.64 Å
S: neighbours 4 O at 1.45–1.50 Å
O: neighbours 0 to 1 P at 1.50–1.64 Å, 0 to 2 Ca at 2.20–3.13 Å, 0 to 3 Na at 2.23–3.02 Å, 0 to 1 S at 1.45–1.50 Å, 0 to 1 Ta at 1.87–2.10 Å
Volume 1588.0 Å³ per formula unit, formation energy -299.79 eV per formula unit

### Na3Ca4Ta8P15S3O72
Space group P1 (No. 1), 105 atoms in the conventional cell
Cell: a = 8.686 Å, b = 8.695 Å, c = 22.521 Å, α = 89.67 °, β = 89.86 °, γ = 60.14 °
Na: neighbours 6 O at 2.27–3.02 Å
Ca: neighbours 6 O at 2.21–2.35 Å
Ta: neighbours 6 O at 1.90–2.06 Å
P: neighbours 4 O at 1.47–1.60 Å
S: neighbours 4 O at 1.42–1.51 Å
O: neighbours 0 to 1 P at 1.47–1.60 Å, 0 to 1 Ta at 1.90–2.06 Å, 0 to 1 Ca at 2.21–2.35 Å, 0 to 1 Na at 2.27–3.02 Å, 0 to 1 S at 1.42–1.51 Å
Volume 1475.0 Å³ per formula unit, formation energy -281.34 eV per formula unit

### Na3Ca4Ta2P3S6O36
Space group P3c1 (No. 158), 108 atoms in the conventional cell
Cell: a = 8.814 Å, c = 22.977 Å
Na ×2; neighbours 6 O at 2.42 Å
Na ×2; neighbours 6 O at 2.61–2.67 Å
Na ×2; neighbours 6 O at 2.54–2.75 Å
Ca ×2; neighbours 6 O at 2.23–2.28 Å
Ca ×2; neighbours 6 O at 2.38–2.43 Å
Ca ×2; neighbours 6 O at 2.24–2.29 Å
Ca ×2; neighbours 6 O at 2.18–2.37 Å
Ta ×2; neighbours 6 O at 1.94–2.00 Å
Ta ×2; neighbours 6 O at 1.89–2.07 Å
P ×6; neighbours 4 O at 1.47–1.61 Å
S ×6; neighbours 4 O at 1.45–1.52 Å
S ×6; neighbours 4 O at 1.45–1.53 Å
O ×6; neighbours 1 S at 1.45 Å, 1 Ca at 2.28 Å
O ×6; neighbours 1 S at 1.45 Å, 1 Ca at 2.38 Å
O ×6; neighbours 1 S at 1.45 Å, 1 Ca at 2.24 Å
O ×6; neighbours 1 S at 1.53 Å, 1 Ta at 2.00 Å
O ×6; neighbours 1 P at 1.47 Å, 1 Ca at 2.18 Å
O ×6; neighbours 1 P at 1.61 Å, 1 Ta at 1.89 Å
O ×6; neighbours 1 P at 1.48 Å, 1 Ca at 2.23 Å, 1 Na at 2.43 Å
O ×6; neighbours 1 S at 1.46 Å, 1 Na at 2.42 Å, 1 Ca at 2.43 Å
O ×6; neighbours 1 S at 1.46 Å, 1 Ca at 2.29 Å, 1 Na at 2.61 Å
O ×6; neighbours 1 P at 1.58 Å, 1 Ta at 1.94 Å, 1 Na at 2.67 Å
O ×6; neighbours 1 S at 1.46 Å, 1 Ca at 2.37 Å, 1 Na at 2.75 Å
O ×6; neighbours 1 S at 1.52 Å, 1 Ta at 2.07 Å, 1 Na at 2.54 Å
Volume 772.9 Å³ per formula unit, formation energy -129.80 eV per formula unit

# Crystal structures (±3 kJ/mol per atom)

Na10Ca4Ta4Si7S5O48
Space group P1 (No. 1), 234 atoms in the conventional cell
Cell: a = 9.146 Å, b = 14.821 Å, c = 23.225 Å, α = 88.57 °, β = 89.65 °, γ = 89.32 °
Na: neighbours 5 to 9 O at 2.19–3.03 Å
Ca: neighbours 5 to 7 O at 2.12–3.09 Å
Ta: neighbours 6 O at 1.82–2.27 Å
Si: neighbours 4 O at 1.54–1.75 Å
S: neighbours 4 O at 1.42–1.56 Å
O: neighbours 0 to 1 Si at 1.54–1.75 Å, 0 to 1 Ca at 2.12–3.09 Å, 0 to 4 Na at 2.19–3.03 Å, 0 to 1 S at 1.42–1.56 Å, 0 to 1 Ta at 1.82–2.27 Å
Volume 1049.0 Å³ per formula unit, formation energy -19265 kJ/mol

GeC4NCl3
Space group Pc (No. 7), 36 atoms in the conventional cell
Cell: a = 7.020 Å, b = 10.921 Å, c = 11.653 Å, β = 126.63 °
Ge ×2 at 0.0735 0.5350 0.2676; neighbours 1 C at 1.90 Å, 3 Cl at 2.10 Å
Ge ×2 at 0.9586 0.9649 0.7644; neighbours 1 C at 1.90 Å, 3 Cl at 2.10 Å
C ×2 at 0.2782 0.3529 0.7648; neighbours 2 C at 1.49 Å, 1 N at 1.53 Å, 1 Ge at 1.90 Å
C ×2 at 0.7516 0.1472 0.2652; neighbours 2 C at 1.49 Å, 1 N at 1.52 Å, 1 Ge at 1.90 Å
C ×2 at 0.5379 0.3374 0.8318; neighbours 1 N at 1.45 Å, 3 C at 1.47–1.72 Å
C ×2 at 0.6282 0.1625 0.3344; neighbours 1 N at 1.45 Å, 3 C at 1.47–1.72 Å
C ×2 at 0.5152 0.2409 0.9105; neighbours 2 C at 1.47–1.49 Å
C ×2 at 0.8071 0.2589 0.4120; neighbours 2 C at 1.47–1.49 Å
C ×2 at 0.3290 0.2223 0.7549; neighbours 1 N at 1.46 Å, 3 C at 1.49–1.72 Å
C ×2 at 0.6817 0.2777 0.2561; neighbours 1 N at 1.45 Å, 3 C at 1.49–1.72 Å
N ×2 at 0.4932 0.8129 0.6823; neighbours 3 C at 1.45–1.52 Å
N ×2 at 0.3691 0.6868 0.1798; neighbours 3 C at 1.45–1.53 Å
Cl ×2 at 0.1102 0.5672 0.4577; neighbours 1 Ge at 2.10 Å
Cl ×2 at 0.3001 0.9368 0.9550; neighbours 1 Ge at 2.10 Å
Cl ×2 at 0.7148 0.5550 0.0931; neighbours 1 Ge at 2.10 Å
Cl ×2 at 0.9713 0.9413 0.5902; neighbours 1 Ge at 2.10 Å
Cl ×2 at 0.1856 0.3553 0.2679; neighbours 1 Ge at 2.11 Å
Cl ×2 at 0.8418 0.1445 0.7597; neighbours 1 Ge at 2.11 Å
Volume 179.2 Å³ per formula unit, formation energy 667 kJ/mol

SiP2O7
Space group P2_1/c (No. 14), 40 atoms in the conventional cell
Cell: a = 4.709 Å, b = 6.306 Å, c = 14.658 Å, β = 90.13 °
Si ×4 at 0.7503 0.9182 0.6353; neighbours 6 O at 1.73–1.78 Å
P ×4 at 0.2452 0.3079 0.0726; neighbours 4 O at 1.50–1.57 Å
P ×4 at 0.2384 0.6064 0.6682; neighbours 4 O at 1.50–1.58 Å
O ×4 at 0.3397 0.0065 0.2527; neighbours 1 P at 1.50 Å, 1 Si at 1.76 Å
O ×4 at 0.9503 0.7944 0.1804; neighbours 1 P at 1.51 Å, 1 Si at 1.77 Å
O ×4 at 0.4513 0.7403 0.1307; neighbours 1 P at 1.50 Å, 1 Si at 1.73 Å
O ×4 at 0.2105 0.4375 0.5889; neighbours 2 P at 1.57 Å
O ×4 at 0.1584 0.1673 0.4746; neighbours 1 P at 1.50 Å, 1 Si at 1.75 Å
O ×4 at 0.0459 0.0827 0.6377; neighbours 1 P at 1.51 Å, 1 Si at 1.74 Å
O ×4 at 0.5518 0.1354 0.5908; neighbours 1 P at 1.51 Å, 1 Si at 1.78 Å
Volume 108.8 Å³ per formula unit, formation energy -2559 kJ/mol

K2CuBiF6
Space group Fm-3m (No. 225), 40 atoms in the conventional cell
Cell: a = 8.804 Å
K ×8 at 0.7500 0.2500 0.7500; neighbours 12 F at 3.11 Å
Cu ×4 at 0.5000 0.5000 0.0000; neighbours 6 F at 2.17 Å
Bi ×4 at 0.0000 0.5000 0.0000; neighbours 6 F at 2.23 Å
F ×24 at 0.7534 0.0000 0.0000; neighbours 1 Cu at 2.17 Å, 1 Bi at 2.23 Å, 4 K at 3.11 Å
Volume 170.6 Å³ per formula unit, formation energy -2233 kJ/mol
Same arrangement of atoms: Na2LiScCl6, Cs2NaYCl6, Ba2PrHfO6, Pb2LuVO6